## Crystal structures (calculated, ±0.04 eV/atom)

TlO
Space group Cmce (No. 64), 16 atoms in the conventional cell
Cell: a = 4.756 Å, b = 5.072 Å, c = 10.513 Å
Tl ×8 at 0.0000 0.9487 0.6265
O ×8 at 0.0000 0.9905 0.1688
Volume 31.7 Å³ per formula unit, formation energy -0.713 eV/atom

---

TlTmO2
Space group R-3m (No. 166), 12 atoms in the conventional cell
Cell: a = 3.420 Å, c = 19.240 Å
Tm ×3 at 0.6667 0.3333 0.8333
Tl ×3 at 0.0000 0.0000 0.0000
O ×6 at 0.0000 0.0000 0.7763
Volume 65.0 Å³ per formula unit, formation energy -2.583 eV/atom
Same arrangement of atoms: NaAlO2, CsPrS2, RbYO2, CsLaS2

---

TlUO3
Space group Pm-3m (No. 221), 5 atoms in the conventional cell
Cell: a = 4.313 Å
U ×1 at 0.0000 0.0000 0.0000
Tl ×1 at 0.5000 0.5000 0.5000
O ×3 at 0.0000 0.0000 0.5000
Volume 80.3 Å³ per formula unit, formation energy -2.697 eV/atom
Same arrangement of atoms: TlWO3, BaPtO3, CsMoO3, CaRuO3

---

Tl3VO4
Space group Imm2 (No. 44), 16 atoms in the conventional cell
Cell: a = 5.829 Å, b = 8.151 Å, c = 6.407 Å
Tl ×4 at 0.0000 0.2353 0.5291
Tl ×2 at 0.0000 0.0000 0.0475
V ×2 at 0.5000 0.0000 0.5087
O ×4 at 0.5000 0.1734 0.6590
O ×4 at 0.2521 0.0000 0.3593
Volume 152.2 Å³ per formula unit, formation energy -1.523 eV/atom

---

TlV4O10
Space group C2/m (No. 12), 30 atoms in the conventional cell
Cell: a = 11.591 Å, b = 3.667 Å, c = 9.508 Å, β = 101.40 °
Tl ×2 at 0.5000 0.0000 0.5000
V ×4 at 0.9115 0.0000 0.8451
V ×4 at 0.7091 0.5000 0.8433
O ×4 at 0.8373 0.0000 0.3270
O ×4 at 0.7415 0.0000 0.8873
O ×4 at 0.9351 0.0000 0.0948
O ×4 at 0.8800 0.5000 0.8723
O ×4 at 0.8973 0.0000 0.6734
Volume 198.1 Å³ per formula unit, formation energy -2.253 eV/atom

---

Tl3V5O14
Space group P3 (No. 143), 22 atoms in the conventional cell
Cell: a = 8.712 Å, c = 5.023 Å
Tl ×3 at 0.7271 0.0561 0.7677
V ×1 at 0.0000 0.0000 0.3020
V ×1 at 0.6667 0.3333 0.2897
V ×3 at 0.5611 0.6632 0.2903
O ×1 at 0.6667 0.3333 0.9657
O ×1 at 0.0000 0.0000 0.9761
O ×3 at 0.0899 0.4224 0.9724
O ×3 at 0.4962 0.8385 0.3636
O ×3 at 0.8647 0.3538 0.4066
O ×3 at 0.1521 0.9422 0.4214
Volume 330.2 Å³ per formula unit, formation energy -2.084 eV/atom